## Relaxed crystal structure (calculated, machine-learned potential, ±0.03 eV per atom)

### Co3Se4O12
Space group P2_1 (No. 4), 38 atoms in the conventional cell
Cell: a = 7.403 Å, b = 9.083 Å, c = 7.905 Å, β = 116.48 °
Co ×2 at 0.2503 0.5014 0.9973; neighbours 6 O at 1.86–1.95 Å
Co ×2 at 0.9310 0.9827 0.7213; neighbours 6 O at 1.97–2.14 Å
Co ×2 at 0.4430 0.5117 0.7217; neighbours 6 O at 1.87–2.15 Å
Se ×2 at 0.8736 0.3136 0.8359; neighbours 3 O at 1.67–1.74 Å
Se ×2 at 0.3718 0.1856 0.8343; neighbours 3 O at 1.64–1.77 Å
Se ×2 at 0.9870 0.6639 0.5977; neighbours 3 O at 1.67–1.72 Å
Se ×2 at 0.4695 0.8355 0.5994; neighbours 3 O at 1.67–1.71 Å
O ×2 at 0.9248 0.8660 0.9539; neighbours 1 Se at 1.73 Å, 2 Co at 1.95–2.14 Å
O ×2 at 0.8089 0.1303 0.8430; neighbours 1 Se at 1.74 Å, 2 Co at 1.91–2.08 Å
O ×2 at 0.4296 0.6327 0.9496; neighbours 1 Se at 1.75 Å, 2 Co at 1.94–2.15 Å
O ×2 at 0.0182 0.5694 0.7924; neighbours 1 Se at 1.69 Å, 1 Co at 1.86 Å
O ×2 at 0.1755 0.1198 0.8533; neighbours 1 Se at 1.64 Å, 1 Co at 2.06 Å
O ×2 at 0.3159 0.3745 0.8390; neighbours 1 Se at 1.77 Å, 2 Co at 1.92–2.02 Å
O ×2 at 0.0869 0.8309 0.6655; neighbours 1 Se at 1.67 Å, 1 Co at 1.97 Å
O ×2 at 0.5163 0.9323 0.7941; neighbours 1 Se at 1.67 Å, 1 Co at 1.89 Å
O ×2 at 0.6825 0.3897 0.8633; neighbours 1 Se at 1.67 Å, 1 Co at 1.96 Å
O ×2 at 0.8315 0.0909 0.4570; neighbours 1 Se at 1.72 Å, 2 Co at 2.02–2.12 Å
O ×2 at 0.5802 0.6685 0.6763; neighbours 1 Se at 1.70 Å, 1 Co at 1.87 Å
O ×2 at 0.3580 0.4004 0.4716; neighbours 1 Se at 1.71 Å, 2 Co at 2.05–2.13 Å
Volume 237.9 Å³ per formula unit, formation energy −18.89 eV per formula unit